Solid-state reactions, energies at 0 K (calculated, from a machine-learned potential)

3 SrSe + 2 LuBr3 → 3 SrBr2 + Lu2Se3
Formation energies (kcal/mol): SrSe -109.8; LuBr3 -183.6; SrBr2 -169.7; Lu2Se3 -244.4.
ΔE = 3×(-169.7) + 1×(-244.4) − 3×(-109.8) − 2×(-183.6) ≈ -57 ± 10 kcal/mol

3 CdCl2 + Sc2Se3 → 3 CdSe + 2 ScCl3
Formation energies (kcal/mol): CdCl2 -94.2; Sc2Se3 -227.1; CdSe -34.7; ScCl3 -227.3.
ΔE = 3×(-34.7) + 2×(-227.3) − 3×(-94.2) − 1×(-227.1) ≈ -49 ± 10 kcal/mol